Crystal structures (computed, ±0.03 eV/atom)

### NiTi2S4
Space group C2/m (No. 12), 14 atoms in the conventional cell
Cell: a = 12.695 Å, b = 3.380 Å, c = 5.866 Å, β = 117.20 °
Ti ×4; neighbours 6 S at 2.40–2.47 Å
Ni ×2; neighbours 6 S at 2.36–2.39 Å
S ×4; neighbours 1 Ni at 2.36 Å, 3 Ti at 2.40–2.44 Å
S ×4; neighbours 2 Ni at 2.39 Å, 3 Ti at 2.42–2.47 Å
Volume 111.9 Å³ per formula unit, formation energy -1.309 eV/atom

### YScSi2O7
Space group C2 (No. 5), 22 atoms in the conventional cell
Cell: a = 6.692 Å, b = 8.654 Å, c = 4.661 Å, β = 101.60 °
Y ×2; neighbours 6 O at 2.21–2.39 Å
Sc ×2; neighbours 6 O at 2.10–2.13 Å
Si ×4; neighbours 4 O at 1.61–1.63 Å
O ×4; neighbours 1 Si at 1.63 Å, 1 Sc at 2.10 Å, 1 Y at 2.21 Å
O ×2; neighbours 2 Si at 1.63 Å
O ×4; neighbours 1 Si at 1.61 Å, 1 Sc at 2.13 Å, 1 Y at 2.21 Å
O ×4; neighbours 1 Si at 1.63 Å, 1 Sc at 2.10 Å, 1 Y at 2.39 Å
Volume 132.2 Å³ per formula unit, formation energy -3.624 eV/atom

### HgCrN6Cl5
Space group Cc (No. 9), 52 atoms in the conventional cell
Cell: a = 13.341 Å, b = 9.467 Å, c = 10.731 Å, β = 126.98 °
Cr ×4; neighbours 4 N at 1.72–2.06 Å, 4 Cl at 2.30–3.00 Å
Hg ×4; neighbours 2 Cl at 2.26 Å
N ×4; neighbours 1 Cl at 1.58 Å, 1 Cr at 2.06 Å
N ×4; neighbours 1 N at 1.10 Å
N ×4; neighbours 1 Cl at 1.64 Å, 1 Cr at 1.85 Å
N ×4; neighbours 1 Cl at 1.71 Å, 1 Cr at 1.76 Å
N ×4; neighbours 1 Cl at 1.65 Å, 1 Cr at 1.72 Å
N ×4; neighbours 1 N at 1.10 Å
Cl ×4; neighbours 1 Hg at 2.26 Å
Cl ×4; neighbours 1 Hg at 2.27 Å
Cl ×4; neighbours 2 N at 1.64–1.65 Å, 1 Cr at 2.91 Å
Cl ×4; neighbours 1 Cr at 2.30 Å
Cl ×4; neighbours 2 N at 1.58–1.71 Å, 2 Cr at 2.99 Å
Volume 270.7 Å³ per formula unit, formation energy 0.566 eV/atom

### LiEu2CN2Br3
Space group Fd-3m (No. 227), 144 atoms in the conventional cell
Cell: a = 14.422 Å
Li ×16; neighbours 6 Br at 2.75 Å
Eu ×32; neighbours 3 N at 2.54 Å, 6 Br at 3.17–3.56 Å
C ×16; neighbours 2 N at 1.23 Å
Br ×48; neighbours 2 Li at 2.75 Å, 4 Eu at 3.17–3.56 Å
N ×32; neighbours 1 C at 1.23 Å, 3 Eu at 2.54 Å
Volume 187.5 Å³ per formula unit, formation energy -1.638 eV/atom